Relaxed crystal structures (calculated, from a machine-learned potential, ±1.2 kcal/mol per atom)

MgSi2
Space group Pnma (No. 62), 24 atoms in the conventional cell
Cell: a = 9.124 Å, b = 6.205 Å, c = 7.312 Å
Mg ×4 at 0.5984 0.2500 0.2129
Mg ×4 at 0.1384 0.7500 0.3920
Si ×8 at 0.6381 0.0538 0.8222
Si ×8 at 0.1304 0.5574 0.9945
Volume 51.7 Å³ per formula unit, formation energy 9 kcal/mol

Mg5Si6
Space group P1 (No. 1), 22 atoms in the conventional cell
Cell: a = 4.094 Å, b = 6.838 Å, c = 14.758 Å, α = 85.10 °, β = 82.13 °, γ = 89.89 °
Mg ×1 at 0.3893 0.0247 0.9764
Mg ×1 at 0.1216 0.4836 0.5033
Mg ×1 at 0.6943 0.6912 0.3543
Mg ×1 at 0.5480 0.2758 0.6548
Mg ×1 at 0.9590 0.2495 0.8352
Mg ×1 at 0.3214 0.6326 0.1139
Mg ×1 at 0.6572 0.1853 0.4323
Mg ×1 at 0.5837 0.7827 0.5795
Mg ×1 at 0.9158 0.7034 0.9206
Mg ×1 at 0.8531 0.2962 0.0501
Si ×1 at 0.8393 0.8941 0.0784
Si ×1 at 0.4051 0.4261 0.9440
Si ×1 at 0.0941 0.1008 0.5621
Si ×1 at 0.1464 0.8668 0.4505
Si ×1 at 0.7626 0.0348 0.2197
Si ×1 at 0.4751 0.9378 0.7994
Si ×1 at 0.0291 0.5622 0.6917
Si ×1 at 0.2140 0.4058 0.3159
Si ×1 at 0.7623 0.3967 0.2194
Si ×1 at 0.4809 0.5794 0.7895
Si ×1 at 0.0204 0.9209 0.7080
Si ×1 at 0.2205 0.0459 0.3044
Volume 203.8 Å³ per formula unit, formation energy 18 kcal/mol

Mg2Si
Space group P-1 (No. 2), 12 atoms in the conventional cell
Cell: a = 5.758 Å, b = 5.866 Å, c = 7.958 Å, α = 101.05 °, β = 108.86 °, γ = 103.65 °
Mg ×2 at 0.4027 0.7534 0.5503
Mg ×2 at 0.4502 0.6254 0.1658
Mg ×2 at 0.0793 0.6352 0.7786
Mg ×2 at 0.0358 0.8725 0.1870
Si ×2 at 0.3945 0.1192 0.0714
Si ×2 at 0.1216 0.2121 0.5197
Volume 59.1 Å³ per formula unit, formation energy -2 kcal/mol

MgSi2
Space group P-1 (No. 2), 12 atoms in the conventional cell
Cell: a = 3.697 Å, b = 5.185 Å, c = 12.804 Å, α = 79.58 °, β = 83.53 °, γ = 70.48 °
Mg ×2 at 0.1447 0.9769 0.8121
Mg ×2 at 0.4041 0.7839 0.4048
Si ×2 at 0.5362 0.7685 0.0384
Si ×2 at 0.8748 0.5480 0.7070
Si ×2 at 0.6963 0.2274 0.3831
Si ×2 at 0.8638 0.5104 0.8939
Volume 56.8 Å³ per formula unit, formation energy 10 kcal/mol

Mg4Si3
Space group P1 (No. 1), 28 atoms in the conventional cell
Cell: a = 7.198 Å, b = 7.673 Å, c = 10.766 Å, α = 90.12 °, β = 97.46 °, γ = 110.67 °
Mg ×1 at 0.0229 0.4670 0.1405
Mg ×1 at 0.2943 0.2295 0.1508
Mg ×1 at 0.2699 0.8638 0.6443
Mg ×1 at 0.5459 0.6834 0.7583
Mg ×1 at 0.8950 0.9464 0.9452
Mg ×1 at 0.6399 0.0569 0.1298
Mg ×1 at 0.0362 0.4339 0.6970
Mg ×1 at 0.6833 0.5365 0.5286
Mg ×1 at 0.0451 0.6824 0.3847
Mg ×1 at 0.4290 0.6188 0.2970
Mg ×1 at 0.2909 0.1763 0.8172
Mg ×1 at 0.8998 0.0086 0.6131
Mg ×1 at 0.4880 0.0468 0.4019
Mg ×1 at 0.0471 0.2414 0.3682
Mg ×1 at 0.7475 0.4217 0.8925
Mg ×1 at 0.2428 0.7628 0.9379
Si ×1 at 0.7158 0.3606 0.2957
Si ×1 at 0.3083 0.5547 0.5355
Si ×1 at 0.8922 0.8621 0.1843
Si ×1 at 0.5700 0.0270 0.8532
Si ×1 at 0.2301 0.8545 0.1827
Si ×1 at 0.6865 0.5446 0.1213
Si ×1 at 0.6319 0.1855 0.6575
Si ×1 at 0.9308 0.7316 0.7561
Si ×1 at 0.3157 0.2255 0.5676
Si ×1 at 0.7846 0.8780 0.3802
Si ×1 at 0.4227 0.5073 0.9583
Si ×1 at 0.0772 0.3119 0.9365
Volume 137.7 Å³ per formula unit, formation energy 3 kcal/mol

MgSi
Space group Cmcm (No. 63), 8 atoms in the conventional cell
Cell: a = 2.950 Å, b = 10.516 Å, c = 4.470 Å
Mg ×4 at 0.0000 0.6634 0.2500
Si ×4 at 0.5000 0.5709 0.7500
Volume 34.7 Å³ per formula unit, formation energy 6 kcal/mol


### Mg4Si3
Space group P-1 (No. 2), 14 atoms in the conventional cell
Cell: a = 6.191 Å, b = 6.203 Å, c = 8.005 Å, α = 103.34 °, β = 111.00 °, γ = 95.84 °
Mg ×2; neighbours 5 Si at 2.78–3.01 Å, 6 Mg at 3.10–3.52 Å
Mg ×2; neighbours 5 Si at 2.57–2.83 Å, 6 Mg at 2.82–3.41 Å
Mg ×2; neighbours 6 Si at 2.69–3.07 Å, 6 Mg at 3.07–3.52 Å
Mg ×2; neighbours 4 Si at 2.73–2.87 Å, 6 Mg at 3.12–3.51 Å
Si ×2; neighbours 2 Si at 2.38–2.44 Å, 6 Mg at 2.62–3.00 Å
Si ×2; neighbours 1 Si at 2.38 Å, 7 Mg at 2.67–3.07 Å
Si ×2; neighbours 1 Si at 2.39 Å, 7 Mg at 2.57–3.01 Å
Volume 136.7 Å³ per formula unit, formation energy −3 kcal/mol

---

### Mg7Si4
Space group P1 (No. 1), 22 atoms in the conventional cell
Cell: a = 5.281 Å, b = 6.169 Å, c = 13.962 Å, α = 97.24 °, β = 94.81 °, γ = 99.19 °
Mg ×1; neighbours 4 Si at 2.74–3.09 Å, 7 Mg at 3.06–3.51 Å
Mg ×1; neighbours 5 Si at 2.73–3.09 Å, 7 Mg at 3.04–3.52 Å
Mg ×1; neighbours 3 Si at 2.72–2.84 Å, 7 Mg at 2.97–3.41 Å
Mg ×1; neighbours 5 Si at 2.78–3.05 Å, 6 Mg at 3.23–3.41 Å
Mg ×1; neighbours 2 Si at 2.72–2.74 Å, 10 Mg at 2.98–3.51 Å
Mg ×1; neighbours 6 Si at 2.70–3.13 Å, 5 Mg at 2.92–3.21 Å
Mg ×1; neighbours 3 Si at 2.72–2.86 Å, 8 Mg at 3.08–3.52 Å
Mg ×1; neighbours 3 Si at 2.64–2.92 Å, 9 Mg at 2.92–3.50 Å
Mg ×1; neighbours 3 Si at 2.73–3.04 Å, 8 Mg at 2.92–3.52 Å
Mg ×1; neighbours 2 Si at 2.59–2.62 Å, 9 Mg at 2.92–3.51 Å
Mg ×1; neighbours 4 Si at 2.76–2.99 Å, 7 Mg at 3.09–3.52 Å
Mg ×1; neighbours 4 Si at 2.74–3.04 Å, 8 Mg at 2.98–3.51 Å
Mg ×1; neighbours 3 Si at 2.73–3.09 Å, 7 Mg at 2.97–3.39 Å
Mg ×1; neighbours 2 Si at 2.75–2.79 Å, 8 Mg at 3.08–3.35 Å
Si ×1; neighbours 2 Si at 2.39 Å, 6 Mg at 2.62–3.04 Å
Si ×1; neighbours 1 Si at 2.42 Å, 7 Mg at 2.59–2.93 Å
Si ×1; neighbours 1 Si at 2.39 Å, 6 Mg at 2.72–3.09 Å
Si ×1; neighbours 2 Si at 2.42–2.48 Å, 6 Mg at 2.80–3.13 Å
Si ×1; neighbours 2 Si at 2.40–2.48 Å, 6 Mg at 2.73–3.04 Å
Si ×1; neighbours 3 Si at 2.39–2.42 Å, 5 Mg at 2.84–3.09 Å
Si ×1; neighbours 1 Si at 2.42 Å, 7 Mg at 2.64–2.89 Å
Si ×1; neighbours 2 Si at 2.39–2.42 Å, 6 Mg at 2.72–2.92 Å
Volume 221.5 Å³ per formula unit, formation energy 18 kcal/mol

---

### Mg2Si3
Space group Cm (No. 8), 40 atoms in the conventional cell
Cell: a = 11.861 Å, b = 3.812 Å, c = 17.255 Å, β = 100.75 °
Mg ×2; neighbours 7 Si at 2.74–2.83 Å, 4 Mg at 2.98–3.28 Å
Mg ×2; neighbours 6 Si at 2.71–3.08 Å, 6 Mg at 3.16–3.41 Å
Mg ×2; neighbours 6 Si at 2.70–3.06 Å, 3 Mg at 2.98–3.16 Å
Mg ×2; neighbours 6 Si at 2.69–3.00 Å, 3 Mg at 3.16–3.22 Å
Mg ×2; neighbours 8 Si at 2.73–3.00 Å, 3 Mg at 3.16–3.41 Å
Mg ×2; neighbours 7 Si at 2.69–2.87 Å, 4 Mg at 3.12–3.28 Å
Mg ×2; neighbours 5 Si at 2.59–2.84 Å, 4 Mg at 3.27–3.52 Å
Mg ×2; neighbours 6 Si at 2.66–2.94 Å, 3 Mg at 3.12–3.52 Å
Si ×2; neighbours 3 Si at 2.38–2.40 Å, 3 Mg at 2.75–3.06 Å
Si ×2; neighbours 3 Si at 2.38–2.41 Å, 3 Mg at 2.70–3.00 Å
Si ×2; neighbours 3 Si at 2.40–2.43 Å, 4 Mg at 2.74–2.87 Å
Si ×2; neighbours 3 Si at 2.41 Å, 4 Mg at 2.76–2.85 Å
Si ×2; neighbours 2 Si at 2.36–2.40 Å, 5 Mg at 2.59–2.73 Å
Si ×2; neighbours 2 Si at 2.41–2.45 Å, 6 Mg at 2.79–2.83 Å
Si ×2; neighbours 3 Si at 2.39–2.43 Å, 2 Mg at 2.66–2.84 Å
Si ×2; neighbours 3 Si at 2.39 Å, 3 Mg at 2.67–2.94 Å
Si ×2; neighbours 3 Si at 2.40–2.43 Å, 5 Mg at 2.84–3.08 Å
Si ×2; neighbours 3 Si at 2.39–2.41 Å, 4 Mg at 2.69–2.86 Å
Si ×2; neighbours 2 Si at 2.43–2.45 Å, 6 Mg at 2.76–2.79 Å
Si ×2; neighbours 2 Si at 2.36–2.41 Å, 6 Mg at 2.69–3.04 Å
Volume 95.8 Å³ per formula unit, formation energy 10 kcal/mol